LiNiPO4F polymorphs (computed, ±7 meV/atom)

A) P1, 94.8 Å³ per formula unit, relative energy 403 meV/atom; a = 5.619 Å, b = 5.869 Å, c = 6.523 Å, α = 88.0 °, β = 76.9 °, γ = 65.1 °
   Li: 1 F at 1.79–1.81 Å, 2 to 3 O at 1.88–2.11 Å
   Ni: 2 to 4 O at 1.73–2.14 Å, 0 to 1 F at 1.92 Å
   P: 3 to 4 O at 1.47–1.64 Å
   O: 0 to 1 F at 1.45 Å, 0 to 2 P at 1.47–1.64 Å, 0 to 1 Li at 1.88–2.11 Å, 0 to 2 Ni at 1.73–2.14 Å
   F: 0 to 1 O at 1.45 Å, 0 to 2 Li at 1.79–1.81 Å, 0 to 1 Ni at 1.92 Å
B) C2/c, 78.8 Å³ per formula unit, relative energy 0 meV/atom; a = 6.332 Å, b = 7.825 Å, c = 7.052 Å, β = 115.5 °
   Li: 1 F at 1.83 Å, 4 O at 2.17–2.19 Å
   Ni: 4 O at 1.87 Å, 2 F at 1.97 Å
   P: 4 O at 1.54 Å
   O: 1 P at 1.54 Å, 1 Ni at 1.87 Å, 1 Li at 2.17–2.19 Å
   F: 1 Li at 1.83 Å, 2 Ni at 1.97 Å
C) P-1, 79.7 Å³ per formula unit, relative energy 3 meV/atom; a = 5.011 Å, b = 5.126 Å, c = 6.999 Å, α = 108.0 °, β = 105.6 °, γ = 98.5 °
   Li: 1 F at 1.80 Å, 4 O at 1.96–2.28 Å
   Ni: 4 O at 1.86–1.89 Å, 2 F at 1.96 Å
   P: 4 O at 1.51–1.56 Å
   O: 1 P at 1.51–1.56 Å, 1 Ni at 1.86–1.89 Å, 0 to 2 Li at 1.96–2.28 Å
   F: 1 Li at 1.80 Å, 2 Ni at 1.96 Å
D) P1, 84.7 Å³ per formula unit, relative energy 60 meV/atom; a = 6.079 Å, b = 10.483 Å, c = 10.639 Å, α = 89.8 °, β = 89.0 °, γ = 89.8 °
   Li: 3 to 4 O at 1.83–2.44 Å, 1 to 2 F at 1.80–2.29 Å
   Ni: 4 O at 1.81–2.13 Å, 2 F at 1.85–2.02 Å
   P: 4 O at 1.47–1.61 Å
   O: 1 P at 1.47–1.61 Å, 0 to 2 Ni at 1.81–2.13 Å, 0 to 3 Li at 1.83–2.44 Å
   F: 0 to 3 Li at 1.80–2.29 Å, 2 Ni at 1.85–2.02 Å

* * *

LiNiS2O8 polymorphs

A) Pc, 131.3 Å³ per formula unit, energy above the lowest 3 meV/atom; a = 9.078 Å, b = 8.751 Å, c = 13.222 Å, β = 90.5 °
   Li: 5 to 6 O at 1.88–2.39 Å
   Ni: 6 O at 1.85–2.21 Å
   S: 4 O at 1.43–1.53 Å
   O: 1 S at 1.43–1.53 Å, 0 to 2 Li at 1.88–2.39 Å, 0 to 1 Ni at 1.85–2.21 Å
B) P1, 135.9 Å³ per formula unit, energy above the lowest 0 meV/atom; a = 7.946 Å, b = 8.025 Å, c = 8.617 Å, α = 117.2 °, β = 90.0 °, γ = 119.3 °
   Li: 4 to 6 O at 1.84–2.22 Å
   Ni: 6 O at 1.85–2.12 Å
   S: 4 O at 1.42–1.56 Å
   O: 1 S at 1.42–1.56 Å, 0 to 2 Li at 1.84–2.22 Å, 0 to 1 Ni at 1.85–2.12 Å
C) P1, 140.5 Å³ per formula unit, energy above the lowest 18 meV/atom; a = 7.992 Å, b = 8.160 Å, c = 8.609 Å, α = 64.6 °, β = 62.6 °, γ = 61.3 °
   Li: 4 to 6 O at 1.91–2.41 Å
   Ni: 6 O at 1.85–2.24 Å
   S: 4 O at 1.43–1.52 Å
   O: 1 S at 1.43–1.52 Å, 0 to 1 Ni at 1.85–2.24 Å, 0 to 2 Li at 1.91–2.41 Å

* * *

LiNiSbO4 polymorphs

a) Imma, 77.0 Å³ per formula unit, energy above the lowest 0 meV/atom; a = 5.939 Å, b = 6.103 Å, c = 8.499 Å
   Li (0.500, 0.750, 0.857): 4 O at 1.98–2.04 Å
   Ni (0.750, 0.750, 0.250): 6 O at 2.06–2.11 Å
   Sb (0.500, 0.000, 0.500): 6 O at 1.93–2.03 Å
   O (0.774, 0.750, 0.002): 2 Sb at 2.03 Å, 1 Li at 2.04 Å, 1 Ni at 2.11 Å
   O (0.000, 0.519, 0.227): 1 Sb at 1.93 Å, 1 Li at 1.98 Å, 2 Ni at 2.06 Å

b) Pnma, 79.7 Å³ per formula unit, energy above the lowest 194 meV/atom; a = 10.523 Å, b = 5.923 Å, c = 5.115 Å
   Li (0.000, 0.000, 0.000): 6 O at 1.98–2.34 Å
   Ni (0.267, 0.750, 0.995): 6 O at 2.04–2.18 Å
   Sb (0.100, 0.750, 0.537): 4 O at 1.86–1.89 Å
   O (0.908, 0.250, 0.826): 1 Sb at 1.86 Å, 2 Li at 1.98 Å, 1 Ni at 2.06 Å
   O (0.322, 0.487, 0.225): 1 Sb at 1.89 Å, 2 Ni at 2.04–2.18 Å, 1 Li at 2.34 Å
   O (0.938, 0.750, 0.692): 1 Sb at 1.88 Å, 1 Ni at 2.04 Å, 2 Li at 2.26 Å

* * *

LiNiV2O6 polymorphs (±6 kJ/mol)

a) C2, 113.3 Å³ per formula unit, relative energy 0.0 kJ/mol; a = 10.537 Å, b = 8.471 Å, c = 5.522 Å, β = 113.2 °
   Li: 4 to 6 O at 1.98–2.34 Å
   V: 4 to 5 O at 1.66–2.15 Å
   Ni: 6 O at 1.99–2.07 Å
   O: 1 to 2 V at 1.66–2.15 Å, 0 to 1 Li at 1.98–2.34 Å, 0 to 2 Ni at 1.99–2.07 Å
b) P-1, 113.6 Å³ per formula unit, relative energy 3.2 kJ/mol; a = 5.535 Å, b = 6.612 Å, c = 6.896 Å, α = 78.0 °, β = 74.9 °, γ = 70.1 °
   Li: 4 O at 1.98–2.22 Å
   V: 5 O at 1.65–2.67 Å
   Ni: 6 O at 1.98–2.13 Å
   O: 1 to 3 V at 1.65–2.67 Å, 0 to 2 Ni at 1.98–2.13 Å, 0 to 1 Li at 1.98–2.22 Å

* * *

LiNiVO4 polymorphs (±7 meV/atom)

A) Cmcm, 72.6 Å³ per formula unit, relative energy 16 meV/atom; a = 5.553 Å, b = 8.509 Å, c = 6.142 Å
   Li (0.000, 0.337, 0.750): 4 O at 1.90–2.07 Å
   V (0.000, 0.647, 0.750): 4 O at 1.68–1.76 Å
   Ni (0.500, 0.500, 0.500): 6 O at 2.03–2.08 Å
   O (0.000, 0.238, 0.028): 1 V at 1.68 Å, 1 Li at 1.90 Å, 1 Ni at 2.03 Å
   O (0.752, 0.482, 0.250): 1 V at 1.76 Å, 1 Li at 2.07 Å, 2 Ni at 2.08 Å

B) Pnma, 72.7 Å³ per formula unit, relative energy 40 meV/atom; a = 10.196 Å, b = 5.906 Å, c = 4.832 Å
   Li (0.000, 0.000, 0.500): 6 O at 2.06–2.17 Å
   V (0.906, 0.250, 0.928): 4 O at 1.70–1.73 Å
   Ni (0.232, 0.250, 0.006): 6 O at 2.03–2.15 Å
   O (0.561, 0.250, 0.705): 1 V at 1.70 Å, 1 Ni at 2.03 Å, 2 Li at 2.14 Å
   O (0.905, 0.250, 0.280): 1 V at 1.70 Å, 1 Ni at 2.04 Å, 2 Li at 2.06 Å
   O (0.831, 0.020, 0.771): 1 V at 1.73 Å, 2 Ni at 2.03–2.15 Å, 1 Li at 2.17 Å

C) Imma, 68.1 Å³ per formula unit, relative energy 0 meV/atom; a = 5.731 Å, b = 5.864 Å, c = 8.106 Å
   Li (0.750, 0.250, 0.750): 6 O at 2.03–2.11 Å
   V (0.500, 0.250, 0.375): 4 O at 1.70–1.76 Å
   Ni (0.500, 0.000, 0.000): 6 O at 2.04–2.06 Å
   O (0.248, 0.250, 0.499): 1 V at 1.76 Å, 1 Li at 2.03 Å, 2 Ni at 2.04 Å
   O (0.500, 0.515, 0.746): 1 V at 1.70 Å, 1 Ni at 2.06 Å, 2 Li at 2.11 Å

* * *

LiP4Br12O4 polymorphs

A) P1, 560.4 Å³ per formula unit, energy above the lowest 12 meV/atom; a = 6.175 Å, b = 9.138 Å, c = 9.951 Å, α = 88.0 °, β = 87.9 °, γ = 87.8 °
   Li: 1 O at 1.91 Å, 3 Br at 2.54–2.69 Å
   P: 1 O at 1.46–1.50 Å, 3 Br at 2.15–2.46 Å
   Br: 1 P at 2.15–2.46 Å, 0 to 1 Li at 2.54–2.69 Å
   O: 1 P at 1.46–1.50 Å, 0 to 1 Li at 1.91 Å

B) P1, 578.3 Å³ per formula unit, energy above the lowest 21 meV/atom; a = 6.257 Å, b = 9.420 Å, c = 9.874 Å, α = 83.6 °, β = 89.5 °, γ = 88.9 °
   Li: 1 O at 1.86 Å, 3 Br at 2.49–2.91 Å
   P: 1 O at 1.46 Å, 3 Br at 2.14–2.59 Å
   Br: 1 P at 2.14–2.59 Å, 0 to 1 Li at 2.49–2.91 Å
   O: 1 P at 1.46 Å, 0 to 1 Li at 1.86 Å

C) P1, 574.0 Å³ per formula unit, energy above the lowest 0 meV/atom; a = 6.338 Å, b = 9.513 Å, c = 9.695 Å, α = 99.2 °, β = 93.3 °, γ = 94.1 °
   Li: 2 O at 1.88–1.90 Å, 2 Br at 2.64–2.70 Å
   P: 1 O at 1.46 Å, 3 Br at 2.15–2.61 Å
   Br: 1 P at 2.15–2.61 Å, 0 to 1 Li at 2.64–2.70 Å
   O: 1 P at 1.46 Å, 0 to 1 Li at 1.88–1.90 Å

D) P1, 570.1 Å³ per formula unit, energy above the lowest 8 meV/atom; a = 6.456 Å, b = 8.991 Å, c = 9.832 Å, α = 87.9 °, β = 88.7 °, γ = 88.8 °
   Li: 1 O at 1.83 Å, 3 Br at 2.45–2.59 Å
   P: 1 O at 1.46 Å, 3 Br at 2.14–2.46 Å
   Br: 1 P at 2.14–2.46 Å, 0 to 1 Li at 2.45–2.59 Å
   O: 1 P at 1.46 Å, 0 to 1 Li at 1.83 Å